# Relaxed crystal structures (computed, from a machine-learned potential, ±3 kJ/mol per atom)

Y2Ti3Si3O12
Space group Ia-3d (No. 230), 160 atoms in the conventional cell
Cell: a = 12.191 Å
Y ×16 at 0.7500 0.7500 0.2500; neighbours 6 O at 2.21 Å
Ti ×24 at 0.5000 0.7500 0.1250; neighbours 8 O at 2.36–2.42 Å
Si ×24 at 0.5000 0.7500 0.3750; neighbours 4 O at 1.64 Å
O ×96 at 0.5838 0.6898 0.7889; neighbours 1 Si at 1.64 Å, 1 Y at 2.21 Å, 2 Ti at 2.36–2.42 Å
Volume 226.5 Å³ per formula unit, formation energy -5995 kJ/mol

Zn3Ti2Si4O14
Space group Cc (No. 9), 92 atoms in the conventional cell
Cell: a = 16.333 Å, b = 7.720 Å, c = 9.741 Å, β = 122.44 °
Ti ×4 at 0.4992 0.2962 0.2487; neighbours 6 O at 1.92–2.14 Å, 1 Ti at 2.86 Å
Ti ×4 at 0.4985 0.4976 0.0020; neighbours 6 O at 1.88–2.29 Å, 1 Ti at 2.86 Å
Zn ×4 at 0.6698 0.3890 0.9005; neighbours 4 O at 1.92–2.16 Å
Zn ×4 at 0.3280 0.3831 0.5972; neighbours 4 O at 1.90–2.17 Å
Zn ×4 at 0.5020 0.8930 0.2524; neighbours 4 O at 1.99–2.09 Å
Si ×4 at 0.3158 0.2109 0.2887; neighbours 4 O at 1.60–1.63 Å
Si ×4 at 0.8797 0.6394 0.8974; neighbours 4 O at 1.62–1.66 Å
Si ×4 at 0.1851 0.7120 0.2124; neighbours 4 O at 1.60–1.62 Å
Si ×4 at 0.1211 0.3607 0.1029; neighbours 4 O at 1.61–1.66 Å
O ×4 at 0.5682 0.2682 0.6697; neighbours 1 Si at 1.66 Å, 2 Zn at 2.07–2.16 Å, 1 Ti at 2.29 Å
O ×4 at 0.4161 0.5285 0.5801; neighbours 2 Ti at 1.88–1.99 Å, 1 Zn at 1.90 Å
O ×4 at 0.5516 0.9160 0.9154; neighbours 1 Si at 1.61 Å, 1 Zn at 1.99 Å, 1 Ti at 2.14 Å
O ×4 at 0.6004 0.6581 0.6811; neighbours 1 Si at 1.60 Å, 2 Ti at 2.04–2.11 Å
O ×4 at 0.2834 0.7743 0.3766; neighbours 2 Si at 1.62 Å
O ×4 at 0.9017 0.1618 0.8196; neighbours 1 Si at 1.60 Å, 2 Ti at 2.06 Å
O ×4 at 0.7174 0.2271 0.6244; neighbours 2 Si at 1.62 Å
O ×4 at 0.6577 0.9830 0.7365; neighbours 2 Si at 1.62 Å
O ×4 at 0.5785 0.4640 0.4119; neighbours 2 Ti at 1.92–1.95 Å, 1 Zn at 1.92 Å
O ×4 at 0.2044 0.7009 0.0664; neighbours 1 Si at 1.62 Å, 2 Zn at 1.99–2.01 Å
O ×4 at 0.3441 0.0165 0.2643; neighbours 2 Si at 1.63 Å
O ×4 at 0.2950 0.1947 0.4327; neighbours 1 Si at 1.62 Å, 2 Zn at 2.00 Å
O ×4 at 0.4498 0.0890 0.0873; neighbours 1 Si at 1.62 Å, 1 Zn at 2.03 Å, 1 Ti at 2.08 Å
O ×4 at 0.4326 0.2688 0.8318; neighbours 1 Si at 1.66 Å, 2 Zn at 2.09–2.17 Å, 1 Ti at 2.26 Å
Volume 259.1 Å³ per formula unit, formation energy -6102 kJ/mol

ZnTiSi2O6
Space group C2/c (No. 15), 40 atoms in the conventional cell
Cell: a = 9.728 Å, b = 9.348 Å, c = 5.331 Å, β = 110.20 °
Ti ×4 at 0.0000 0.9029 0.2500; neighbours 6 O at 2.14–2.25 Å
Zn ×4 at 0.0000 0.7609 0.7500; neighbours 4 O at 1.92–2.03 Å
Si ×8 at 0.1942 0.5835 0.2185; neighbours 4 O at 1.61–1.63 Å
O ×8 at 0.1431 0.5234 0.4600; neighbours 2 Si at 1.63 Å
O ×8 at 0.1167 0.7350 0.1194; neighbours 1 Si at 1.61 Å, 1 Zn at 1.92 Å, 1 Ti at 2.19 Å
O ×8 at 0.3724 0.4132 0.8330; neighbours 1 Si at 1.63 Å, 1 Zn at 2.03 Å, 2 Ti at 2.14–2.25 Å
Volume 113.7 Å³ per formula unit, formation energy -2644 kJ/mol

Zn3Ti2Si3O12
Space group Ia-3d (No. 230), 160 atoms in the conventional cell
Cell: a = 11.735 Å
Ti ×16 at 0.2500 0.7500 0.7500; neighbours 6 O at 2.01 Å
Zn ×24 at 0.1250 0.0000 0.2500; neighbours 4 O at 2.25 Å
Si ×24 at 0.7500 0.1250 0.0000; neighbours 4 O at 1.63 Å
O ×96 at 0.3412 0.0349 0.5544; neighbours 1 Si at 1.63 Å, 1 Ti at 2.01 Å, 1 Zn at 2.25 Å
Volume 202.0 Å³ per formula unit, formation energy -5159 kJ/mol

Tl6Si2O7
Space group P3 (No. 143), 15 atoms in the conventional cell
Cell: a = 8.797 Å, c = 4.765 Å
Tl ×3 at 0.6206 0.0149 0.7237; neighbours 3 O at 2.33–2.88 Å
Tl ×3 at 0.7517 0.7185 0.1974; neighbours 4 O at 2.40–3.08 Å
Si ×1 at 0.3333 0.6667 0.2445; neighbours 3 O at 1.57 Å
Si ×1 at 0.0000 0.0000 0.6766; neighbours 4 O at 1.63 Å
O ×3 at 0.1771 0.7053 0.2445; neighbours 1 Si at 1.57 Å, 3 Tl at 2.56–2.88 Å
O ×3 at 0.1121 0.9078 0.7788; neighbours 1 Si at 1.63 Å, 3 Tl at 2.33–3.08 Å
O ×1 at 0.0000 0.0000 0.3319; neighbours 1 Si at 1.64 Å, 3 Tl at 2.43 Å
Volume 319.3 Å³ per formula unit, formation energy -2201 kJ/mol

Tl6Si2O7
Space group P-3 (No. 147), 30 atoms in the conventional cell
Cell: a = 9.587 Å, c = 7.854 Å
Tl ×6 at 0.0339 0.3476 0.3675; neighbours 4 O at 2.38–2.97 Å
Tl ×6 at 0.0496 0.3556 0.8792; neighbours 3 O at 2.44–2.46 Å
Si ×2 at 0.3333 0.6667 0.1664; neighbours 4 O at 1.62–1.65 Å
Si ×2 at 0.6667 0.3333 0.4139; neighbours 4 O at 1.62–1.65 Å
O ×6 at 0.8532 0.4487 0.8893; neighbours 1 Si at 1.62 Å, 3 Tl at 2.44–2.63 Å
O ×2 at 0.6667 0.3333 0.6236; neighbours 2 Si at 1.65 Å, 3 Tl at 2.97 Å
O ×6 at 0.5963 0.1471 0.3570; neighbours 1 Si at 1.62 Å, 3 Tl at 2.38–2.75 Å
Volume 312.6 Å³ per formula unit, formation energy -2434 kJ/mol

Tl32Si8O37
Space group P1 (No. 1), 77 atoms in the conventional cell
Cell: a = 9.639 Å, b = 12.415 Å, c = 13.315 Å, α = 105.45 °, β = 93.47 °, γ = 104.85 °
Tl: neighbours 2 to 5 O at 2.02–3.13 Å
Si: neighbours 4 O at 1.62–1.67 Å
O: neighbours 0 to 1 Si at 1.62–1.67 Å, 2 to 4 Tl at 2.02–3.13 Å
Volume 1470.1 Å³ per formula unit, formation energy -10541 kJ/mol

Tm2Si2O7
Space group C2/m (No. 12), 22 atoms in the conventional cell
Cell: a = 6.810 Å, b = 8.875 Å, c = 4.700 Å, β = 101.78 °
Tm ×4 at 0.5000 0.1933 0.0000; neighbours 6 O at 2.21–2.28 Å
Si ×4 at 0.7810 0.0000 0.5875; neighbours 4 O at 1.62 Å
O ×4 at 0.6180 0.0000 0.2842; neighbours 1 Si at 1.62 Å, 2 Tm at 2.22 Å
O ×2 at 0.0000 0.0000 0.5000; neighbours 2 Si at 1.63 Å
O ×8 at 0.7637 0.1505 0.7792; neighbours 1 Si at 1.63 Å, 2 Tm at 2.21–2.28 Å
Volume 139.0 Å³ per formula unit, formation energy -3851 kJ/mol

# Relaxed crystal structure (±0.7 kcal/mol per atom)

Tm2SiO5
Space group P2_1/c (No. 14), 32 atoms in the conventional cell
Cell: a = 8.959 Å, b = 6.756 Å, c = 6.606 Å, β = 105.30 °
Tm ×4 at 0.0268 0.8744 0.2324
Tm ×4 at 0.6274 0.3621 0.4476
Si ×4 at 0.7002 0.9105 0.4765
O ×4 at 0.8871 0.1182 0.0634
O ×4 at 0.6055 0.7132 0.4870
O ×4 at 0.8855 0.8640 0.5071
O ×4 at 0.7102 0.4284 0.1673
O ×4 at 0.6231 0.4471 0.7792
Volume 96.4 Å³ per formula unit, formation energy -689 kcal/mol